## Relaxed crystal structures (computed, from a machine-learned potential, ±5 kJ/mol per atom)

### Sc5Ge3N9
Space group P2_1/c (No. 14), 68 atoms in the conventional cell
Cell: a = 7.412 Å, b = 14.830 Å, c = 9.615 Å, β = 130.01 °
Sc ×4; neighbours 6 N at 2.09–2.40 Å
Sc ×4; neighbours 5 N at 2.13–2.45 Å
Sc ×4; neighbours 6 N at 2.17–2.43 Å
Sc ×4; neighbours 6 N at 2.05–2.86 Å
Sc ×4; neighbours 6 N at 2.08–2.47 Å
Ge ×4; neighbours 4 N at 1.84–1.87 Å
Ge ×4; neighbours 4 N at 1.80–1.87 Å
Ge ×4; neighbours 4 N at 1.83–1.88 Å
N ×4; neighbours 1 Ge at 1.82 Å, 3 Sc at 2.05–2.43 Å
N ×4; neighbours 2 Ge at 1.80–1.87 Å, 2 Sc at 2.09–2.23 Å
N ×4; neighbours 2 Ge at 1.87 Å, 2 Sc at 2.20–2.23 Å
N ×4; neighbours 2 Ge at 1.85–1.88 Å, 2 Sc at 2.16 Å
N ×4; neighbours 1 Ge at 1.83 Å, 3 Sc at 2.15 Å
N ×4; neighbours 1 Ge at 1.85 Å, 4 Sc at 2.17–2.34 Å
N ×4; neighbours 1 Ge at 1.84 Å, 5 Sc at 2.09–2.86 Å
N ×4; neighbours 1 Ge at 1.84 Å, 4 Sc at 2.08–2.50 Å
N ×4; neighbours 1 Ge at 1.85 Å, 4 Sc at 2.34–2.47 Å
Volume 202.4 Å³ per formula unit, formation energy -1797 kJ/mol

### SiGeN2
Space group Pbca (No. 61), 64 atoms in the conventional cell
Cell: a = 4.823 Å, b = 10.705 Å, c = 14.520 Å
Si ×8; neighbours 4 N at 1.71–1.76 Å
Si ×8; neighbours 4 N at 1.72–1.77 Å, 1 Ge at 2.66 Å
Ge ×8; neighbours 3 N at 2.01–2.13 Å
Ge ×8; neighbours 3 N at 1.99–2.24 Å, 1 Si at 2.66 Å
N ×8; neighbours 2 Si at 1.71 Å, 1 Ge at 2.01 Å
N ×8; neighbours 2 Si at 1.74–1.77 Å, 2 Ge at 2.13–2.24 Å
N ×8; neighbours 2 Si at 1.76 Å, 2 Ge at 2.06–2.08 Å
N ×8; neighbours 2 Si at 1.72 Å, 1 Ge at 1.99 Å
Volume 46.9 Å³ per formula unit, formation energy -182 kJ/mol

### SiGe2N4
Space group Fd-3m (No. 227), 56 atoms in the conventional cell
Cell: a = 8.030 Å
Si ×8; neighbours 4 N at 1.79 Å
Ge ×16; neighbours 6 N at 1.98 Å, 6 Ge at 2.84 Å
N ×32; neighbours 1 Si at 1.79 Å, 3 Ge at 1.98 Å
Volume 64.7 Å³ per formula unit, formation energy -229 kJ/mol

### Si2Ge5N6
Space group P-1 (No. 2), 26 atoms in the conventional cell
Cell: a = 5.144 Å, b = 5.441 Å, c = 14.631 Å, α = 82.56 °, β = 82.06 °, γ = 64.37 °
Si ×2; neighbours 4 N at 1.73–1.76 Å, 1 Si at 2.46 Å
Si ×2; neighbours 4 N at 1.69–1.81 Å, 1 Si at 2.53 Å, 1 Ge at 2.75 Å
Ge ×2; neighbours 1 N at 1.94 Å, 1 Si at 2.75 Å, 1 Ge at 2.82 Å
Ge ×2; neighbours 3 N at 1.99–2.18 Å
Ge ×2; neighbours 3 N at 1.82–1.97 Å, 2 Ge at 2.64 Å
Ge ×2; neighbours 2 N at 1.95–1.97 Å, 3 Ge at 2.60–2.64 Å
Ge ×2; neighbours 2 N at 1.91 Å, 2 Ge at 2.60–2.82 Å
N ×2; neighbours 1 Si at 1.73 Å, 2 Ge at 1.95–1.97 Å
N ×2; neighbours 1 Si at 1.69 Å, 2 Ge at 1.91–1.94 Å
N ×2; neighbours 2 Si at 1.74–1.76 Å, 1 Ge at 1.82 Å
N ×2; neighbours 2 Si at 1.76–1.81 Å, 2 Ge at 1.99–2.18 Å
N ×2; neighbours 1 Si at 1.73 Å, 2 Ge at 1.94–1.97 Å
N ×2; neighbours 1 Si at 1.73 Å, 2 Ge at 1.92–1.99 Å
Volume 182.3 Å³ per formula unit, formation energy -122 kJ/mol

---

## Relaxed crystal structures (±1.2 kcal/mol per atom)

Si7GeN10
Space group Pc (No. 7), 36 atoms in the conventional cell
Cell: a = 6.897 Å, b = 6.674 Å, c = 9.688 Å, β = 106.69 °
Si ×2 at 0.5399 0.4730 0.8278; neighbours 4 N at 1.61–1.85 Å, 1 Si at 2.53 Å
Si ×2 at 0.3558 0.5327 0.0158; neighbours 4 N at 1.69–1.78 Å, 1 Si at 2.53 Å, 1 Ge at 2.75 Å
Si ×2 at 0.0977 0.9077 0.0760; neighbours 4 N at 1.73 Å
Si ×2 at 0.6612 0.8687 0.9921; neighbours 4 N at 1.70–1.73 Å
Si ×2 at 0.8410 0.1197 0.8044; neighbours 4 N at 1.65–1.78 Å
Si ×2 at 0.2890 0.1142 0.8830; neighbours 4 N at 1.70–1.75 Å
Si ×2 at 0.4786 0.8727 0.6879; neighbours 4 N at 1.71–1.76 Å
Ge ×2 at 0.0964 0.5220 0.6815; neighbours 2 N at 1.97–2.17 Å, 1 Si at 2.75 Å
N ×2 at 0.7230 0.3303 0.8179; neighbours 2 Si at 1.61–1.65 Å
N ×2 at 0.5514 0.6385 0.9685; neighbours 3 Si at 1.70–1.74 Å
N ×2 at 0.3076 0.3734 0.8617; neighbours 3 Si at 1.75–1.85 Å, 1 Ge at 2.17 Å
N ×2 at 0.1637 0.6658 0.0455; neighbours 2 Si at 1.69–1.73 Å, 1 Ge at 1.97 Å
N ×2 at 0.2819 0.9993 0.7247; neighbours 3 Si at 1.70–1.74 Å
N ×2 at 0.4151 0.6165 0.6708; neighbours 3 Si at 1.75–1.79 Å
N ×2 at 0.8808 0.8893 0.1307; neighbours 3 Si at 1.72–1.78 Å
N ×2 at 0.0728 0.0709 0.9327; neighbours 3 Si at 1.72–1.75 Å
N ×2 at 0.6955 0.9127 0.8244; neighbours 3 Si at 1.71–1.75 Å
N ×2 at 0.4910 0.0407 0.0238; neighbours 3 Si at 1.72 Å
Volume 213.6 Å³ per formula unit, formation energy -410 kcal/mol

SiGeN2
Space group P2_1/c (No. 14), 16 atoms in the conventional cell
Cell: a = 7.090 Å, b = 5.861 Å, c = 5.093 Å, β = 104.05 °
Si ×4 at 0.1175 0.3620 0.6380; neighbours 4 N at 1.69–1.81 Å, 1 Si at 2.50 Å
Ge ×4 at 0.3149 0.8826 0.7030; neighbours 3 N at 1.94–2.11 Å
N ×4 at 0.1441 0.8784 0.9753; neighbours 2 Si at 1.76–1.81 Å, 2 Ge at 2.05–2.11 Å
N ×4 at 0.1930 0.3633 0.9800; neighbours 2 Si at 1.69 Å, 1 Ge at 1.94 Å
Volume 51.3 Å³ per formula unit, formation energy -49 kcal/mol

Sn7GeN6
Space group Pbcn (No. 60), 56 atoms in the conventional cell
Cell: a = 12.032 Å, b = 6.827 Å, c = 12.007 Å
Sn ×8 at 0.0037 0.2615 0.0290; neighbours 3 N at 2.21–2.26 Å
Sn ×8 at 0.2183 0.3012 0.6284; neighbours 3 N at 2.18–2.35 Å
Sn ×8 at 0.2587 0.0421 0.8587; neighbours 3 N at 2.22–2.27 Å
Sn ×4 at 0.0000 0.9164 0.7500; neighbours 2 N at 2.13 Å
Ge ×4 at 0.0000 0.3470 0.7500; neighbours 4 N at 1.87–1.90 Å
N ×8 at 0.1136 0.1543 0.7635; neighbours 1 Ge at 1.90 Å, 3 Sn at 2.13–2.29 Å
N ×8 at 0.1805 0.2039 0.4593; neighbours 4 Sn at 2.18–2.27 Å
N ×8 at 0.4567 0.9513 0.6126; neighbours 1 Ge at 1.87 Å, 3 Sn at 2.21–2.35 Å
Volume 246.5 Å³ per formula unit, formation energy 108 kcal/mol